Relaxed crystal structures (computed, from a machine-learned potential, ±0.03 eV/atom)

### Na5Hf2Ti2Si3P3O24
Space group P1 (No. 1), 117 atoms in the conventional cell
Cell: a = 8.830 Å, b = 8.835 Å, c = 21.941 Å, α = 89.80 °, β = 89.78 °, γ = 60.17 °
Na: neighbours 6 to 9 O at 2.29–3.03 Å
Hf: neighbours 6 O at 1.96–2.18 Å
Ti: neighbours 6 O at 1.81–2.18 Å
Si: neighbours 4 O at 1.60–1.65 Å
P: neighbours 4 O at 1.51–1.55 Å
O: neighbours 0 to 1 P at 1.51–1.55 Å, 0 to 1 Ti at 1.81–2.18 Å, 0 to 3 Na at 2.29–3.03 Å, 0 to 1 Si at 1.60–1.65 Å, 0 to 1 Hf at 1.96–2.18 Å
Volume 494.9 Å³ per formula unit, formation energy −2.992 eV/atom

### Na3HfTiSi2PO12
Space group P1 (No. 1), 80 atoms in the conventional cell
Cell: a = 8.890 Å, b = 8.897 Å, c = 12.656 Å, α = 90.42 °, β = 90.01 °, γ = 90.27 °
Na: neighbours 6 to 8 O at 2.30–3.04 Å
Hf: neighbours 6 O at 1.97–2.21 Å
Ti: neighbours 6 O at 1.80–2.25 Å
Si: neighbours 4 O at 1.60–1.66 Å
P: neighbours 4 O at 1.52–1.54 Å
O: neighbours 0 to 1 Si at 1.60–1.66 Å, 0 to 1 Hf at 1.97–2.21 Å, 0 to 3 Na at 2.30–3.04 Å, 0 to 1 Ti at 1.80–2.25 Å, 0 to 1 P at 1.52–1.54 Å
Volume 250.2 Å³ per formula unit, formation energy −3.012 eV/atom

---

Relaxed crystal structures (±0.03 eV per atom)

### Na4YHfSi2PO12
Space group Cc (No. 9), 84 atoms in the conventional cell
Cell: a = 15.488 Å, b = 9.246 Å, c = 9.137 Å, β = 124.20 °
Na ×4; neighbours 7 O at 2.37–2.92 Å
Na ×4; neighbours 7 O at 2.35–2.97 Å
Na ×4; neighbours 7 O at 2.40–3.00 Å
Na ×4; neighbours 6 O at 2.38–2.63 Å
Y ×4; neighbours 6 O at 2.11–2.30 Å
Hf ×4; neighbours 6 O at 2.03–2.19 Å
Si ×4; neighbours 4 O at 1.60–1.65 Å
Si ×4; neighbours 4 O at 1.59–1.65 Å
P ×4; neighbours 4 O at 1.51–1.56 Å
O ×4; neighbours 1 P at 1.51 Å, 1 Y at 2.23 Å, 1 Na at 2.37 Å
O ×4; neighbours 1 Si at 1.60 Å, 1 Y at 2.15 Å, 2 Na at 2.41–3.00 Å
O ×4; neighbours 1 Si at 1.59 Å, 1 Y at 2.11 Å, 1 Na at 2.35 Å
O ×4; neighbours 1 Si at 1.65 Å, 1 Hf at 2.05 Å, 2 Na at 2.40–2.78 Å
O ×4; neighbours 1 Si at 1.65 Å, 1 Hf at 2.03 Å, 2 Na at 2.75–2.92 Å
O ×4; neighbours 1 P at 1.56 Å, 1 Hf at 2.09 Å
O ×4; neighbours 1 Si at 1.62 Å, 1 Y at 2.25 Å, 4 Na at 2.47–2.96 Å
O ×4; neighbours 1 Si at 1.61 Å, 1 Y at 2.21 Å, 3 Na at 2.40–2.73 Å
O ×4; neighbours 1 P at 1.52 Å, 1 Y at 2.30 Å, 3 Na at 2.45–2.97 Å
O ×4; neighbours 1 P at 1.55 Å, 1 Hf at 2.19 Å, 3 Na at 2.38–2.75 Å
O ×4; neighbours 1 Si at 1.64 Å, 1 Hf at 2.09 Å, 3 Na at 2.44–2.68 Å
O ×4; neighbours 1 Si at 1.64 Å, 1 Hf at 2.10 Å, 3 Na at 2.45–2.61 Å
Volume 270.5 Å³ per formula unit, formation energy -63.88 eV per formula unit

### Na3YHfSiP2O12
Space group Cc (No. 9), 240 atoms in the conventional cell
Cell: a = 15.732 Å, b = 9.099 Å, c = 22.540 Å, β = 90.41 °
Na ×4; neighbours 6 O at 2.41–2.74 Å
Na ×4; neighbours 6 O at 2.40–2.80 Å
Na ×4; neighbours 5 O at 2.27–2.61 Å
Na ×4; neighbours 7 O at 2.37–2.62 Å
Na ×4; neighbours 6 O at 2.38–2.69 Å
Na ×4; neighbours 6 O at 2.24–2.82 Å
Na ×4; neighbours 5 O at 2.30–2.53 Å
Na ×4; neighbours 7 O at 2.34–2.77 Å
Na ×4; neighbours 7 O at 2.34–2.85 Å
Y ×4; neighbours 6 O at 2.14–2.32 Å
Y ×4; neighbours 6 O at 2.13–2.26 Å
Y ×4; neighbours 6 O at 2.14–2.27 Å
Hf ×4; neighbours 6 O at 2.04–2.15 Å
Hf ×4; neighbours 6 O at 2.02–2.17 Å
Hf ×4; neighbours 6 O at 1.97–2.17 Å
Si ×4; neighbours 4 O at 1.59–1.66 Å
Si ×4; neighbours 4 O at 1.62–1.65 Å
Si ×4; neighbours 4 O at 1.59–1.67 Å
P ×4; neighbours 4 O at 1.51–1.57 Å
P ×4; neighbours 4 O at 1.50–1.56 Å
P ×4; neighbours 4 O at 1.51–1.55 Å
P ×4; neighbours 4 O at 1.51–1.56 Å
P ×4; neighbours 4 O at 1.50–1.55 Å
P ×4; neighbours 4 O at 1.50–1.56 Å
O ×4; neighbours 1 P at 1.51 Å, 1 Y at 2.22 Å, 1 Na at 2.59 Å
O ×4; neighbours 1 P at 1.50 Å, 1 Y at 2.14 Å
O ×4; neighbours 1 Si at 1.59 Å, 1 Y at 2.16 Å, 1 Na at 2.34 Å
O ×4; neighbours 1 Si at 1.66 Å, 1 Hf at 2.05 Å, 2 Na at 2.53–2.62 Å
O ×4; neighbours 1 P at 1.56 Å, 1 Hf at 2.05 Å, 1 Na at 2.61 Å
O ×4; neighbours 1 P at 1.57 Å, 1 Hf at 2.10 Å, 1 Na at 2.53 Å
O ×4; neighbours 1 P at 1.54 Å, 1 Y at 2.23 Å, 2 Na at 2.44–2.61 Å
O ×4; neighbours 1 Si at 1.62 Å, 1 Y at 2.13 Å, 2 Na at 2.38–2.41 Å
O ×4; neighbours 1 P at 1.51 Å, 1 Y at 2.22 Å, 1 Na at 2.37 Å
O ×4; neighbours 1 P at 1.55 Å, 1 Hf at 2.07 Å, 1 Na at 2.82 Å
O ×4; neighbours 1 Si at 1.65 Å, 1 Hf at 2.02 Å, 1 Na at 2.48 Å
O ×4; neighbours 1 P at 1.54 Å, 1 Hf at 2.12 Å, 1 Na at 2.66 Å
O ×4; neighbours 1 P at 1.50 Å, 1 Y at 2.15 Å
O ×4; neighbours 1 P at 1.50 Å, 1 Y at 2.17 Å, 1 Na at 2.77 Å
O ×4; neighbours 1 Si at 1.59 Å, 1 Y at 2.14 Å, 1 Na at 2.24 Å
O ×4; neighbours 1 Si at 1.67 Å, 1 Hf at 1.97 Å, 1 Na at 2.85 Å
O ×4; neighbours 1 P at 1.55 Å, 1 Hf at 2.09 Å
O ×4; neighbours 1 P at 1.55 Å, 1 Hf at 2.11 Å, 1 Na at 2.57 Å
O ×4; neighbours 1 Si at 1.61 Å, 1 Y at 2.22 Å, 2 Na at 2.34–2.41 Å
O ×4; neighbours 1 P at 1.53 Å, 1 Y at 2.25 Å, 2 Na at 2.45–2.55 Å
O ×4; neighbours 1 P at 1.53 Å, 1 Y at 2.32 Å, 3 Na at 2.48–2.74 Å
O ×4; neighbours 1 P at 1.55 Å, 1 Hf at 2.15 Å, 2 Na at 2.43–2.66 Å
O ×4; neighbours 1 Si at 1.64 Å, 1 Hf at 2.04 Å, 2 Na at 2.53–2.70 Å
O ×4; neighbours 1 P at 1.56 Å, 1 Hf at 2.15 Å, 2 Na at 2.27–2.53 Å
O ×4; neighbours 1 Si at 1.61 Å, 1 Y at 2.16 Å, 2 Na at 2.45–2.49 Å
O ×4; neighbours 1 P at 1.52 Å, 1 Y at 2.26 Å, 3 Na at 2.62–2.69 Å
O ×4; neighbours 1 P at 1.52 Å, 1 Y at 2.26 Å, 2 Na at 2.47–2.80 Å
O ×4; neighbours 1 P at 1.55 Å, 1 Hf at 2.12 Å, 2 Na at 2.46–2.48 Å
O ×4; neighbours 1 P at 1.56 Å, 1 Hf at 2.17 Å, 3 Na at 2.48–2.57 Å
O ×4; neighbours 1 Si at 1.63 Å, 1 Hf at 2.07 Å, 2 Na at 2.40–2.45 Å
O ×4; neighbours 1 P at 1.51 Å, 1 Y at 2.23 Å, 1 Na at 2.30 Å
O ×4; neighbours 1 Si at 1.63 Å, 1 Y at 2.22 Å, 2 Na at 2.31–2.44 Å
O ×4; neighbours 1 P at 1.51 Å, 1 Y at 2.27 Å, 1 Na at 2.48 Å
O ×4; neighbours 1 P at 1.55 Å, 1 Hf at 2.16 Å, 2 Na at 2.50–2.54 Å
O ×4; neighbours 1 P at 1.54 Å, 1 Hf at 2.17 Å, 2 Na at 2.27–2.45 Å
O ×4; neighbours 1 Si at 1.65 Å, 1 Hf at 2.05 Å, 2 Na at 2.42–2.46 Å
Volume 268.9 Å³ per formula unit, formation energy -60.79 eV per formula unit

### Na5Y2Hf2SiP5O24
Space group P1 (No. 1), 117 atoms in the conventional cell
Cell: a = 9.023 Å, b = 9.065 Å, c = 22.404 Å, α = 89.82 °, β = 89.98 °, γ = 60.20 °
Na: neighbours 5 to 8 O at 2.30–3.03 Å
Y: neighbours 6 to 7 O at 2.12–2.56 Å
Hf: neighbours 6 O at 1.98–2.21 Å
Si: neighbours 4 O at 1.59–1.66 Å
P: neighbours 4 O at 1.49–1.57 Å
O: neighbours 0 to 1 P at 1.49–1.57 Å, 0 to 2 Y at 2.12–2.56 Å, 0 to 3 Na at 2.30–3.03 Å, 0 to 1 Hf at 1.98–2.21 Å, 0 to 1 Si at 1.59–1.66 Å
Volume 530.0 Å³ per formula unit, formation energy -118.84 eV per formula unit